# Crystal structures (calculated, ±5 kJ/mol per atom)

### MgHgO3
Space group C2 (No. 5), 10 atoms in the conventional cell
Cell: a = 4.702 Å, b = 5.938 Å, c = 4.242 Å, β = 95.30 °
Mg ×2 at 0.0000 0.5369 0.5000
Hg ×2 at 0.0000 0.9500 0.0000
O ×4 at 0.1193 0.2077 0.3944
O ×2 at 0.0000 0.5977 0.0000
Volume 59.0 Å³ per formula unit, formation energy −553 kJ/mol

---

### LiVHP2O8
Space group P1 (No. 1), 52 atoms in the conventional cell
Cell: a = 7.688 Å, b = 7.835 Å, c = 9.614 Å, α = 89.54 °, β = 66.96 °, γ = 89.77 °
Li ×1 at 0.6532 0.6347 0.2268
Li ×1 at 0.8520 0.1230 0.2738
Li ×1 at 0.3511 0.3715 0.7798
Li ×1 at 0.6562 0.6281 0.7281
V ×1 at 0.0183 0.5055 0.2492
V ×1 at 0.4836 0.0079 0.2523
V ×1 at 0.0037 0.4969 0.7501
V ×1 at 0.4912 0.9956 0.7487
P ×1 at 0.2334 0.1598 0.0662
P ×1 at 0.7422 0.3481 0.0713
P ×1 at 0.2681 0.6558 0.4325
P ×1 at 0.2263 0.1483 0.5722
P ×1 at 0.7576 0.8401 0.4326
P ×1 at 0.7463 0.3334 0.5632
P ×1 at 0.2633 0.6561 0.9323
P ×1 at 0.7595 0.8468 0.9289
H ×1 at 0.5179 0.4871 0.0171
H ×1 at 0.5209 0.4819 0.5100
H ×1 at 0.9806 0.9873 0.4891
H ×1 at 0.9793 0.9844 0.9813
O ×1 at 0.0565 0.0628 0.0967
O ×1 at 0.1335 0.6719 0.0998
O ×1 at 0.1942 0.3378 0.1329
O ×1 at 0.3561 0.0648 0.1442
O ×1 at 0.5599 0.4520 0.1004
O ×1 at 0.6401 0.8274 0.0988
O ×1 at 0.6920 0.1734 0.1449
O ×1 at 0.8469 0.4512 0.1486
O ×1 at 0.1499 0.5584 0.3548
O ×1 at 0.3056 0.8348 0.3676
O ×1 at 0.3694 0.1705 0.4073
O ×1 at 0.4473 0.5617 0.4045
O ×1 at 0.6515 0.9431 0.3540
O ×1 at 0.8109 0.6671 0.3573
O ×1 at 0.0497 0.0597 0.5911
O ×1 at 0.1314 0.6558 0.6000
O ×1 at 0.8664 0.3208 0.3945
O ×1 at 0.9366 0.9445 0.4054
O ×1 at 0.1924 0.3238 0.6518
O ×1 at 0.3458 0.0496 0.6503
O ×1 at 0.5602 0.4389 0.5939
O ×1 at 0.6348 0.8159 0.6011
O ×1 at 0.6834 0.1610 0.6330
O ×1 at 0.8437 0.4417 0.6425
O ×1 at 0.1560 0.5499 0.8558
O ×1 at 0.3066 0.8341 0.8659
O ×1 at 0.3655 0.1756 0.8990
O ×1 at 0.4442 0.5563 0.9008
O ×1 at 0.6430 0.9409 0.8543
O ×1 at 0.8109 0.6719 0.8521
O ×1 at 0.8623 0.3383 0.9015
O ×1 at 0.9430 0.9442 0.8982
Volume 133.2 Å³ per formula unit, formation energy −2946 kJ/mol

---

### Li4Cr3Fe2V3O16
Space group Cm (No. 8), 56 atoms in the conventional cell
Cell: a = 9.910 Å, b = 5.810 Å, c = 9.466 Å, β = 90.38 °
Li ×2 at 0.3385 0.0000 0.8973
Li ×2 at 0.9956 0.0000 0.9948
Li ×2 at 0.0113 0.0000 0.4942
Li ×2 at 0.6544 0.0000 0.3967
V ×4 at 0.5991 0.7545 0.7200
V ×2 at 0.1708 0.0000 0.2272
Cr ×4 at 0.4096 0.7537 0.2097
Cr ×2 at 0.8390 0.0000 0.7066
Fe ×2 at 0.3475 0.0000 0.5017
Fe ×2 at 0.6577 0.0000 0.0038
O ×4 at 0.4308 0.7434 0.6000
O ×2 at 0.4716 0.0000 0.3375
O ×2 at 0.3164 0.0000 0.1030
O ×2 at 0.9986 0.0000 0.3076
O ×2 at 0.0080 0.0000 0.8091
O ×4 at 0.2433 0.7782 0.3325
O ×2 at 0.8314 0.0000 0.0966
O ×2 at 0.1731 0.0000 0.6020
O ×4 at 0.7431 0.7722 0.8319
O ×2 at 0.6682 0.0000 0.6007
O ×4 at 0.5771 0.7403 0.1013
O ×2 at 0.5212 0.0000 0.8379
Volume 272.5 Å³ per formula unit, formation energy −6138 kJ/mol